## Crystal structures of Ni15O16 (computed, from a machine-learned potential, ±5 kcal/mol)

1) C2/m, 285.0 Å³ per formula unit, energy above the lowest 0.0 kcal/mol; a = 10.209 Å, b = 5.839 Å, c = 10.186 Å, β = 110.2 °
   Ni: 6 O at 1.86–2.20 Å
   O: 5 to 6 Ni at 1.86–2.20 Å

2) R-3m, 291.7 Å³ per formula unit, energy above the lowest 53.6 kcal/mol; a = 5.846 Å, c = 29.572 Å
   Ni: 4 to 6 O at 1.78–2.16 Å, 0 to 1 Ni at 2.33 Å
   O: 4 to 6 Ni at 1.78–2.16 Å

## Relaxed crystal structures (±0.7 kcal/mol per atom)

### NiYbO3
Space group Pm (No. 6), 5 atoms in the conventional cell
Cell: a = 3.674 Å, b = 3.673 Å, c = 3.868 Å, β = 90.11 °
Yb ×1 at 0.9964 0.5000 0.0905; neighbours 12 O at 2.31–3.08 Å
Ni ×1 at 0.5002 0.0000 0.5049; neighbours 6 O at 1.85–1.98 Å
O ×1 at 0.4993 0.5000 0.4552; neighbours 2 Ni at 1.85 Å, 4 Yb at 2.31–3.08 Å
O ×1 at 0.5037 0.0000 0.9941; neighbours 2 Ni at 1.89–1.98 Å, 4 Yb at 2.61–2.64 Å
O ×1 at 0.0003 0.0000 0.4552; neighbours 2 Ni at 1.85 Å, 4 Yb at 2.32–3.07 Å
Volume 52.2 Å³ per formula unit, formation energy -245 kcal/mol

### ZnNiO2
Space group P-1 (No. 2), 16 atoms in the conventional cell
Cell: a = 2.903 Å, b = 7.991 Å, c = 8.108 Å, α = 87.70 °, β = 79.74 °, γ = 79.64 °
Zn ×2 at 0.5835 0.0909 0.7468; neighbours 5 O at 1.99–2.17 Å
Zn ×2 at 0.1847 0.7375 0.8957; neighbours 4 O at 1.88–2.05 Å
Ni ×2 at 0.1741 0.2315 0.4187; neighbours 5 O at 1.93–2.18 Å
Ni ×2 at 0.4055 0.4164 0.7712; neighbours 5 O at 1.96–2.10 Å
O ×2 at 0.4229 0.7268 0.4280; neighbours 3 Ni at 1.93–1.96 Å, 1 Zn at 1.99 Å
O ×2 at 0.1882 0.4000 0.2229; neighbours 3 Ni at 2.04 Å, 2 Zn at 2.05 Å
O ×2 at 0.8165 0.0862 0.2761; neighbours 3 Zn at 1.94–2.02 Å, 2 Ni at 2.17 Å
O ×2 at 0.9392 0.2503 0.8694; neighbours 3 Zn at 1.88–2.17 Å, 2 Ni at 2.10 Å
Volume 45.5 Å³ per formula unit, formation energy -120 kcal/mol